Relaxed crystal structures (calculated, machine-learned potential, ±6 kJ/mol per atom)

ErNiB4
Space group Pbam (No. 55), 24 atoms in the conventional cell
Cell: a = 5.863 Å, b = 11.379 Å, c = 3.377 Å
Er ×4 at 0.1275 0.3499 0.0000
Ni ×4 at 0.1339 0.0881 0.0000
B ×4 at 0.2850 0.1852 0.5000
B ×4 at 0.3621 0.0326 0.5000
B ×4 at 0.3870 0.4522 0.5000
B ×4 at 0.4779 0.3081 0.5000
Volume 56.3 Å³ per formula unit, formation energy -345 kJ/mol

---

CsMnP4O12
Space group P2_1 (No. 4), 36 atoms in the conventional cell
Cell: a = 5.200 Å, b = 13.511 Å, c = 7.350 Å, β = 102.05 °
Cs ×2 at 0.8882 0.0023 0.6681
Mn ×2 at 0.0024 0.2346 0.0169
P ×2 at 0.5013 0.8743 0.0492
P ×2 at 0.2890 0.8211 0.3613
P ×2 at 0.3667 0.1779 0.4075
P ×2 at 0.5047 0.0948 0.0719
O ×2 at 0.2861 0.1579 0.9671
O ×2 at 0.7647 0.1030 0.0232
O ×2 at 0.4705 0.6113 0.7118
O ×2 at 0.3963 0.9853 0.0378
O ×2 at 0.7559 0.8674 0.9916
O ×2 at 0.5317 0.8470 0.2615
O ×2 at 0.6566 0.6238 0.4253
O ×2 at 0.8681 0.2407 0.7555
O ×2 at 0.5574 0.2718 0.4520
O ×2 at 0.1601 0.9113 0.4038
O ×2 at 0.8748 0.7177 0.7218
O ×2 at 0.2745 0.8176 0.9348
Volume 252.5 Å³ per formula unit, formation energy -4235 kJ/mol

---

NpSn3
Space group Pm-3m (No. 221), 4 atoms in the conventional cell
Cell: a = 4.609 Å
Np ×1 at 0.0000 0.0000 0.0000
Sn ×3 at 0.5000 0.0000 0.5000
Volume 97.9 Å³ per formula unit, formation energy -151 kJ/mol

* * *

Relaxed crystal structures (±0.05 eV/atom)

V3Os
Space group Fm-3m (No. 225), 16 atoms in the conventional cell
Cell: a = 5.985 Å
V ×8 at 0.7500 0.7500 0.7500; neighbours 4 Os at 2.59 Å, 10 V at 2.59–2.99 Å
V ×4 at 0.0000 0.0000 0.0000; neighbours 8 V at 2.59 Å, 6 Os at 2.99 Å
Os ×4 at 0.5000 0.0000 0.0000; neighbours 14 V at 2.59–2.99 Å
Volume 53.6 Å³ per formula unit, formation energy −0.357 eV/atom
Same arrangement of atoms: Cu3As, KYb3, K3Os, Na3Tl

CaSmTi4O12
Space group P1 (No. 1), 18 atoms in the conventional cell
Cell: a = 5.331 Å, b = 5.412 Å, c = 7.760 Å, α = 91.34 °, β = 91.80 °, γ = 92.63 °
Ca ×1 at 0.5044 0.5417 0.4796; neighbours 10 O at 2.30–3.15 Å
Sm ×1 at 0.9692 0.9562 0.0174; neighbours 11 O at 2.30–3.05 Å
Ti ×1 at 0.4823 0.0315 0.7350; neighbours 6 O at 1.84–2.18 Å
Ti ×1 at 0.4805 0.0176 0.2653; neighbours 6 O at 1.77–2.20 Å
Ti ×1 at 0.9756 0.5007 0.2593; neighbours 6 O at 1.80–2.11 Å
Ti ×1 at 0.0232 0.4766 0.7354; neighbours 6 O at 1.84–2.15 Å
O ×1 at 0.2107 0.8050 0.7724; neighbours 2 Ti at 1.89–2.01 Å, 1 Sm at 2.47 Å, 1 Ca at 3.15 Å
O ×1 at 0.8102 0.2092 0.7914; neighbours 2 Ti at 1.87–1.99 Å, 1 Sm at 2.41 Å
O ×1 at 0.7801 0.2016 0.2161; neighbours 2 Ti at 1.90 Å, 1 Sm at 2.30 Å
O ×1 at 0.2251 0.7606 0.2330; neighbours 2 Ti at 1.91 Å, 1 Sm at 2.42 Å, 1 Ca at 2.71 Å
O ×1 at 0.3207 0.3206 0.7044; neighbours 2 Ti at 1.84 Å, 1 Ca at 2.35 Å
O ×1 at 0.7284 0.7275 0.7786; neighbours 2 Ti at 2.15–2.18 Å, 1 Sm at 2.49 Å, 1 Ca at 2.73 Å
O ×1 at 0.7289 0.7113 0.2208; neighbours 2 Ti at 1.80–2.20 Å, 1 Sm at 2.44 Å, 1 Ca at 2.54 Å
O ×1 at 0.2803 0.2685 0.2856; neighbours 2 Ti at 1.77–2.11 Å, 1 Ca at 2.35 Å, 1 Sm at 3.05 Å
O ×1 at 0.4565 0.0220 0.9963; neighbours 2 Ti at 2.04–2.09 Å, 2 Sm at 2.62–2.77 Å
O ×1 at 0.5347 0.9669 0.5057; neighbours 2 Ti at 1.84–1.91 Å, 2 Ca at 2.30–3.13 Å
O ×1 at 0.0406 0.4732 0.9992; neighbours 2 Ti at 2.05–2.06 Å, 2 Sm at 2.66–2.81 Å
O ×1 at 0.9465 0.5072 0.5046; neighbours 2 Ti at 1.84–1.91 Å, 2 Ca at 2.37–2.98 Å
Volume 223.5 Å³ per formula unit, formation energy −2.875 eV/atom